## Relaxed crystal structures (calculated, ±5 kJ/mol per atom)

Pr2Si2O7
Space group P4_1 (No. 76), 88 atoms in the conventional cell
Cell: a = 6.724 Å, c = 24.457 Å
Pr ×4 at 0.3807 0.7392 0.6331; neighbours 9 O at 2.39–2.90 Å
Pr ×4 at 0.1683 0.5793 0.4931; neighbours 8 O at 2.34–2.87 Å
Pr ×4 at 0.9827 0.3348 0.6410; neighbours 9 O at 2.38–2.84 Å
Pr ×4 at 0.7411 0.2013 0.4923; neighbours 9 O at 2.39–3.33 Å
Si ×4 at 0.4977 0.2087 0.6141; neighbours 4 O at 1.60–1.66 Å
Si ×4 at 0.2429 0.1216 0.5153; neighbours 4 O at 1.60–1.64 Å
Si ×4 at 0.9063 0.8050 0.6065; neighbours 4 O at 1.59–1.66 Å
Si ×4 at 0.6523 0.7361 0.5085; neighbours 4 O at 1.60–1.66 Å
O ×4 at 0.6924 0.2963 0.5854; neighbours 1 Si at 1.60 Å, 2 Pr at 2.39 Å
O ×4 at 0.3500 0.3707 0.6414; neighbours 1 Si at 1.62 Å, 3 Pr at 2.48–2.87 Å
O ×4 at 0.5457 0.0452 0.6605; neighbours 1 Si at 1.61 Å, 3 Pr at 2.34–3.33 Å
O ×4 at 0.3826 0.0660 0.5683; neighbours 2 Si at 1.64–1.66 Å, 2 Pr at 2.71–3.18 Å
O ×4 at 0.3798 0.2580 0.4749; neighbours 1 Si at 1.63 Å, 3 Pr at 2.50–2.63 Å
O ×4 at 0.0604 0.2626 0.5347; neighbours 1 Si at 1.62 Å, 3 Pr at 2.42–2.70 Å
O ×4 at 0.0716 0.6392 0.5874; neighbours 1 Si at 1.64 Å, 3 Pr at 2.43–2.50 Å
O ×4 at 0.1740 0.9272 0.4829; neighbours 1 Si at 1.60 Å, 2 Pr at 2.35–2.57 Å
O ×4 at 0.7501 0.6874 0.6455; neighbours 1 Si at 1.62 Å, 3 Pr at 2.42–2.84 Å
O ×4 at 0.3893 0.1149 0.9575; neighbours 1 Si at 1.62 Å, 3 Pr at 2.45–2.69 Å
O ×4 at 0.2135 0.4423 0.9836; neighbours 1 Si at 1.62 Å, 3 Pr at 2.43–2.58 Å
O ×4 at 0.5385 0.3456 0.0406; neighbours 1 Si at 1.60 Å, 2 Pr at 2.34–2.39 Å
O ×4 at 0.2138 0.1241 0.0504; neighbours 2 Si at 1.66 Å, 1 Pr at 2.63 Å
O ×4 at 0.9743 0.0158 0.1336; neighbours 1 Si at 1.59 Å, 2 Pr at 2.38–2.90 Å
Volume 138.2 Å³ per formula unit, formation energy -3793 kJ/mol

Ce2C2Cl
Space group C2/c (No. 15), 20 atoms in the conventional cell
Cell: a = 14.481 Å, b = 4.115 Å, c = 6.656 Å, β = 101.59 °
Ce ×8 at 0.1481 0.6890 0.1495; neighbours 5 C at 2.34–2.76 Å, 3 Cl at 3.09–3.19 Å
C ×8 at 0.2214 0.1332 0.0265; neighbours 1 C at 1.36 Å, 5 Ce at 2.34–2.76 Å
Cl ×4 at 0.5000 0.7080 0.2500; neighbours 6 Ce at 3.09–3.19 Å
Volume 97.1 Å³ per formula unit, formation energy -530 kJ/mol

Sc2Co3Si5
Space group C2/c (No. 15), 40 atoms in the conventional cell
Cell: a = 10.400 Å, b = 11.209 Å, c = 5.306 Å, β = 118.14 °
Sc ×8 at 0.2312 0.3587 0.7343; neighbours 10 Si at 2.80–3.09 Å, 7 Co at 2.84–3.41 Å, 4 Sc at 3.61–4.13 Å
Co ×4 at 0.0000 0.9985 0.7500; neighbours 6 Si at 2.29–2.53 Å, 2 Co at 2.65 Å, 4 Sc at 3.17–3.26 Å
Co ×8 at 0.9051 0.6415 0.8733; neighbours 5 Si at 2.20–2.32 Å, 1 Co at 2.84 Å, 5 Sc at 2.84–3.41 Å
Si ×4 at 0.0000 0.5136 0.2500; neighbours 4 Co at 2.24–2.27 Å, 4 Sc at 2.83–3.09 Å
Si ×4 at 0.0000 0.7923 0.7500; neighbours 3 Co at 2.21–2.31 Å, 4 Si at 2.46–2.66 Å, 4 Sc at 2.86–3.07 Å
Si ×4 at 0.0000 0.2241 0.7500; neighbours 3 Co at 2.32–2.53 Å, 4 Si at 2.48–2.66 Å, 4 Sc at 2.87–2.99 Å
Si ×8 at 0.6721 0.5952 0.6723; neighbours 3 Co at 2.20–2.35 Å, 2 Si at 2.46–2.48 Å, 4 Sc at 2.80–3.00 Å
Volume 136.3 Å³ per formula unit, formation energy -673 kJ/mol

Li3NiP2O8
Space group P2_1/c (No. 14), 56 atoms in the conventional cell
Cell: a = 4.683 Å, b = 17.603 Å, c = 7.603 Å, β = 124.43 °
Li ×4 at 0.6695 0.3071 0.8592; neighbours 5 O at 1.95–2.37 Å
Li ×4 at 0.2993 0.1155 0.5182; neighbours 5 O at 1.94–2.27 Å
Li ×4 at 0.0031 0.4391 0.2244; neighbours 5 O at 1.95–2.25 Å
Ni ×4 at 0.8459 0.1295 0.0406; neighbours 6 O at 1.87–2.24 Å
P ×4 at 0.8381 0.7149 0.6671; neighbours 4 O at 1.50–1.56 Å
P ×4 at 0.4860 0.5372 0.2681; neighbours 4 O at 1.50–1.58 Å
O ×4 at 0.4176 0.9319 0.5638; neighbours 1 P at 1.50 Å, 3 Li at 1.94–2.37 Å
O ×4 at 0.4872 0.6898 0.4628; neighbours 1 P at 1.56 Å, 1 Ni at 1.87 Å, 1 Li at 2.12 Å
O ×4 at 0.9189 0.6702 0.8581; neighbours 1 P at 1.50 Å, 3 Li at 1.95–2.12 Å
O ×4 at 0.8328 0.4386 0.7254; neighbours 1 P at 1.58 Å, 1 Ni at 1.87 Å, 2 Li at 2.25–2.27 Å
O ×4 at 0.1343 0.7984 0.1335; neighbours 1 P at 1.56 Å, 1 Ni at 1.87 Å, 1 Li at 2.06 Å
O ×4 at 0.8249 0.9301 0.9636; neighbours 1 P at 1.55 Å, 1 Ni at 1.88 Å, 1 Li at 2.03 Å
O ×4 at 0.1963 0.1994 0.3093; neighbours 1 P at 1.54 Å, 2 Li at 2.02 Å, 1 Ni at 2.14 Å
O ×4 at 0.5111 0.5497 0.7235; neighbours 1 P at 1.53 Å, 2 Li at 2.00–2.09 Å, 1 Ni at 2.24 Å
Volume 129.3 Å³ per formula unit, formation energy -3111 kJ/mol

## Relaxed crystal structure (±0.03 eV per atom)

RbTi6Se8
Space group P-3 (No. 147), 15 atoms in the conventional cell
Cell: a = 9.876 Å, c = 3.592 Å
Rb ×1 at 0.0000 0.0000 0.5000; neighbours 12 Se at 3.37–4.21 Å
Ti ×6 at 0.1309 0.6402 0.2512; neighbours 6 Se at 2.55–2.65 Å
Se ×2 at 0.6667 0.3333 0.2493; neighbours 6 Ti at 2.60 Å
Se ×6 at 0.3009 0.9501 0.2471; neighbours 4 Ti at 2.55–2.65 Å, 2 Rb at 3.37–4.21 Å
Volume 303.4 Å³ per formula unit, formation energy −21.08 eV per formula unit